Relaxed crystal structures (computed, ±1.2 kcal/mol per atom)

LiMnHP2O7
Space group P-1 (No. 2), 24 atoms in the conventional cell
Cell: a = 6.196 Å, b = 6.396 Å, c = 7.341 Å, α = 98.80 °, β = 96.28 °, γ = 111.46 °
Li ×2 at 0.3978 0.8326 0.1035; neighbours 5 O at 1.93–2.43 Å
Mn ×2 at 0.7261 0.7074 0.6952; neighbours 6 O at 2.11–2.48 Å
P ×2 at 0.2440 0.6767 0.6801; neighbours 4 O at 1.51–1.59 Å
P ×2 at 0.8806 0.7169 0.1368; neighbours 4 O at 1.50–1.58 Å
H ×2 at 0.2106 0.0383 0.6966; neighbours 1 O at 1.02 Å
O ×2 at 0.0739 0.7869 0.6256; neighbours 1 P at 1.52 Å, 1 Mn at 2.16 Å
O ×2 at 0.1164 0.9125 0.1671; neighbours 1 P at 1.50 Å, 1 Li at 2.07 Å, 1 Mn at 2.28 Å
O ×2 at 0.4357 0.8215 0.8455; neighbours 1 P at 1.51 Å, 2 Li at 1.93–2.02 Å, 1 Mn at 2.48 Å
O ×2 at 0.3628 0.6082 0.5244; neighbours 1 P at 1.52 Å, 2 Mn at 2.23–2.27 Å
O ×2 at 0.6994 0.7989 0.2282; neighbours 1 H at 1.02 Å, 1 P at 1.57 Å, 1 Li at 2.09 Å
O ×2 at 0.0787 0.4532 0.7416; neighbours 2 P at 1.58 Å
O ×2 at 0.2290 0.4164 0.0592; neighbours 1 P at 1.50 Å, 1 Mn at 2.11 Å, 1 Li at 2.43 Å
Volume 131.6 Å³ per formula unit, formation energy -645 kcal/mol

Li2MnHPO5
Space group P2_1/c (No. 14), 40 atoms in the conventional cell
Cell: a = 7.811 Å, b = 10.428 Å, c = 5.314 Å, β = 104.91 °
Li ×4 at 0.1836 0.0912 0.7617; neighbours 4 O at 1.89–2.11 Å
Li ×4 at 0.0524 0.8288 0.8343; neighbours 4 O at 1.92–2.05 Å
Mn ×4 at 0.5695 0.8588 0.6639; neighbours 5 O at 2.04–2.37 Å
P ×4 at 0.1990 0.5620 0.8928; neighbours 4 O at 1.53–1.56 Å
H ×4 at 0.5057 0.6267 0.6031; neighbours 1 O at 0.97 Å
O ×4 at 0.3972 0.1697 0.9465; neighbours 1 H at 0.97 Å, 1 Li at 1.89 Å, 2 Mn at 2.04–2.09 Å
O ×4 at 0.3786 0.5829 0.8258; neighbours 1 P at 1.55 Å, 2 Mn at 2.11–2.37 Å
O ×4 at 0.2233 0.9082 0.6814; neighbours 1 P at 1.53 Å, 2 Li at 1.92–2.00 Å
O ×4 at 0.1649 0.4152 0.8579; neighbours 1 P at 1.56 Å, 2 Li at 1.96–2.11 Å, 1 Mn at 2.19 Å
O ×4 at 0.0511 0.6416 0.7159; neighbours 1 P at 1.53 Å, 3 Li at 1.94–2.05 Å
Volume 104.6 Å³ per formula unit, formation energy -535 kcal/mol

LiMn2H9P2O13
Space group Pc (No. 7), 54 atoms in the conventional cell
Cell: a = 5.596 Å, b = 9.978 Å, c = 8.773 Å, β = 91.15 °
Li ×2 at 0.9282 0.8487 0.9381; neighbours 4 O at 1.96–2.31 Å
Mn ×2 at 0.9551 0.3544 0.1655; neighbours 6 O at 1.86–2.14 Å
Mn ×2 at 0.9404 0.8239 0.3257; neighbours 6 O at 1.90–2.34 Å
P ×2 at 0.1854 0.0554 0.1341; neighbours 4 O at 1.52–1.57 Å
P ×2 at 0.2346 0.5534 0.3834; neighbours 4 O at 1.53–1.55 Å
H ×2 at 0.6863 0.3435 0.9414; neighbours 1 O at 0.98 Å
H ×2 at 0.6540 0.5279 0.0249; neighbours 1 O at 0.98 Å
H ×2 at 0.6337 0.5354 0.2015; neighbours 1 O at 0.98 Å
H ×2 at 0.5560 0.8850 0.1767; neighbours 1 O at 0.99 Å
H ×2 at 0.4925 0.7419 0.2277; neighbours 1 O at 0.98 Å
H ×2 at 0.5764 0.2161 0.2355; neighbours 1 O at 0.98 Å
H ×2 at 0.5698 0.3576 0.3215; neighbours 1 O at 0.99 Å
H ×2 at 0.5815 0.0190 0.3385; neighbours 1 O at 0.98 Å
H ×2 at 0.6220 0.9697 0.5059; neighbours 1 O at 0.98 Å
O ×2 at 0.8003 0.2781 0.9837; neighbours 1 H at 0.98 Å, 2 Mn at 1.90–1.95 Å
O ×2 at 0.2162 0.4113 0.0546; neighbours 1 P at 1.55 Å, 1 Mn at 1.86 Å
O ×2 at 0.7494 0.5303 0.1193; neighbours 2 H at 0.98 Å, 1 Mn at 2.13 Å
O ×2 at 0.4526 0.0406 0.1716; neighbours 1 P at 1.53 Å
O ×2 at 0.0518 0.9186 0.1532; neighbours 1 P at 1.57 Å, 1 Mn at 1.90 Å, 1 Li at 2.12 Å
O ×2 at 0.0753 0.1607 0.2365; neighbours 1 P at 1.52 Å, 1 Li at 1.97 Å, 1 Mn at 2.14 Å
O ×2 at 0.6284 0.7958 0.1949; neighbours 2 H at 0.98 Å, 1 Mn at 2.09 Å
O ×2 at 0.6730 0.2819 0.2915; neighbours 2 H at 0.98 Å, 1 Mn at 2.08 Å, 1 Li at 2.31 Å
O ×2 at 0.1786 0.6741 0.2819; neighbours 1 P at 1.53 Å, 1 Mn at 2.04 Å
O ×2 at 0.0687 0.4333 0.3488; neighbours 1 P at 1.54 Å, 1 Mn at 1.89 Å
O ×2 at 0.4975 0.5150 0.3636; neighbours 1 P at 1.53 Å
O ×2 at 0.7072 0.0001 0.4156; neighbours 2 H at 0.98 Å, 1 Li at 1.96 Å, 1 Mn at 2.34 Å
O ×2 at 0.1640 0.9107 0.4645; neighbours 1 P at 1.53 Å, 1 Mn at 1.93 Å
Volume 244.9 Å³ per formula unit, formation energy -1088 kcal/mol

Li3MnH2P2O9
Space group C2/m (No. 12), 68 atoms in the conventional cell
Cell: a = 14.345 Å, b = 6.918 Å, c = 6.719 Å, β = 91.89 °
Li ×4 at 0.6217 0.0000 0.6979; neighbours 5 O at 1.84–2.33 Å
Li ×4 at 0.7500 0.7500 0.5000; neighbours 4 O at 1.96–2.19 Å
Li ×4 at 0.0000 0.7731 0.0000; neighbours 6 O at 2.12–2.47 Å
Mn ×4 at 0.7500 0.7500 0.0000; neighbours 6 O at 1.90–2.12 Å
P ×4 at 0.6208 0.5000 0.6823; neighbours 4 O at 1.52–1.58 Å
P ×4 at 0.6063 0.0000 0.2332; neighbours 4 O at 1.50–1.57 Å
H ×4 at 0.5529 0.5000 0.3645; neighbours 1 O at 1.01 Å
H ×4 at 0.6860 0.5000 0.2105; neighbours 1 O at 0.97 Å
O ×4 at 0.5273 0.5000 0.7827; neighbours 1 P at 1.52 Å, 2 Li at 2.19 Å
O ×4 at 0.5017 0.0000 0.2374; neighbours 1 P at 1.50 Å, 3 Li at 1.84–2.47 Å
O ×4 at 0.6134 0.5000 0.4469; neighbours 1 H at 1.01 Å, 1 P at 1.58 Å
O ×8 at 0.6756 0.3165 0.7303; neighbours 1 P at 1.52 Å, 2 Li at 1.96–2.33 Å, 1 Mn at 2.12 Å
O ×4 at 0.6604 0.0000 0.4316; neighbours 1 P at 1.52 Å, 3 Li at 1.89–2.19 Å
O ×8 at 0.6336 0.8178 0.1088; neighbours 1 P at 1.57 Å, 1 Mn at 1.90 Å, 1 Li at 2.12 Å
O ×4 at 0.7607 0.0000 0.8750; neighbours 1 H at 0.97 Å, 2 Mn at 1.93 Å, 1 Li at 2.29 Å
Volume 166.6 Å³ per formula unit, formation energy -895 kcal/mol

LiMn2HP2O8
Space group P2_1 (No. 4), 28 atoms in the conventional cell
Cell: a = 4.954 Å, b = 8.765 Å, c = 7.603 Å, β = 104.66 °
Li ×2 at 0.7475 0.9606 0.2931; neighbours 5 O at 2.01–2.22 Å
Mn ×2 at 0.3692 0.1563 0.9550; neighbours 5 O at 2.03–2.33 Å
Mn ×2 at 0.8515 0.3250 0.3775; neighbours 5 O at 2.06–2.25 Å
P ×2 at 0.8722 0.3749 0.0102; neighbours 4 O at 1.52–1.56 Å
P ×2 at 0.3892 0.1306 0.5242; neighbours 4 O at 1.51–1.61 Å
H ×2 at 0.2629 0.5459 0.2377; neighbours 1 O at 1.03 Å
O ×2 at 0.8210 0.5054 0.5463; neighbours 1 P at 1.51 Å, 1 Mn at 2.07 Å, 1 Li at 2.21 Å
O ×2 at 0.7680 0.2320 0.0949; neighbours 1 P at 1.55 Å, 2 Mn at 2.10–2.24 Å
O ×2 at 0.8988 0.8358 0.0822; neighbours 1 P at 1.52 Å, 1 Mn at 2.03 Å, 1 Li at 2.22 Å
O ×2 at 0.9775 0.4822 0.1781; neighbours 1 P at 1.56 Å, 2 Mn at 2.25–2.33 Å
O ×2 at 0.2474 0.2826 0.5374; neighbours 1 P at 1.52 Å, 1 Li at 2.02 Å, 1 Mn at 2.06 Å
O ×2 at 0.3837 0.6425 0.5758; neighbours 1 P at 1.51 Å, 1 Mn at 2.06 Å, 1 Li at 2.07 Å
O ×2 at 0.5364 0.0863 0.7320; neighbours 1 H at 1.03 Å, 1 P at 1.61 Å, 1 Mn at 2.16 Å
O ×2 at 0.3733 0.9591 0.1127; neighbours 1 P at 1.52 Å, 1 Li at 2.01 Å, 1 Mn at 2.10 Å
Volume 159.7 Å³ per formula unit, formation energy -761 kcal/mol

RbLiMnHP3O10
Space group Cc (No. 9), 68 atoms in the conventional cell
Cell: a = 11.454 Å, b = 9.055 Å, c = 9.358 Å, β = 108.81 °
Rb ×4 at 0.5040 0.9673 0.2624; neighbours 10 O at 3.00–3.40 Å
Li ×4 at 0.4683 0.3982 0.5186; neighbours 4 O at 1.87–2.12 Å
Mn ×4 at 0.2543 0.2532 0.9985; neighbours 6 O at 2.12–2.18 Å
P ×4 at 0.7827 0.0695 0.1819; neighbours 4 O at 1.49–1.66 Å
P ×4 at 0.4990 0.3807 0.2536; neighbours 4 O at 1.48–1.60 Å
P ×4 at 0.2185 0.0725 0.3165; neighbours 4 O at 1.48–1.63 Å
H ×4 at 0.7376 0.7431 0.4814; neighbours 1 O at 1.01 Å
O ×4 at 0.9000 0.9767 0.2983; neighbours 2 P at 1.59–1.66 Å, 1 Li at 2.08 Å
O ×4 at 0.7288 0.1491 0.2852; neighbours 1 P at 1.49 Å, 1 Mn at 2.12 Å, 1 Rb at 3.01 Å
O ×4 at 0.6979 0.9561 0.0833; neighbours 1 P at 1.51 Å, 1 Mn at 2.18 Å, 2 Rb at 3.18 Å
O ×4 at 0.6682 0.3103 0.9048; neighbours 1 H at 1.01 Å, 1 P at 1.56 Å, 1 Rb at 3.17 Å
O ×4 at 0.5604 0.3028 0.3996; neighbours 1 P at 1.50 Å, 1 Li at 1.96 Å, 1 Mn at 2.17 Å, 1 Rb at 3.28 Å
O ×4 at 0.4447 0.2999 0.1101; neighbours 1 P at 1.48 Å, 1 Mn at 2.14 Å, 1 Rb at 3.31 Å
O ×4 at 0.3458 0.3326 0.5961; neighbours 1 P at 1.53 Å, 1 Li at 1.87 Å, 1 Rb at 3.36 Å
O ×4 at 0.2703 0.1412 0.2062; neighbours 1 P at 1.48 Å, 1 Mn at 2.15 Å, 1 Rb at 3.00 Å
O ×4 at 0.2978 0.9587 0.4171; neighbours 1 P at 1.49 Å, 1 Mn at 2.18 Å, 2 Rb at 3.14–3.40 Å
O ×4 at 0.0877 0.9998 0.2153; neighbours 2 P at 1.60–1.63 Å, 1 Li at 2.12 Å
Volume 229.7 Å³ per formula unit, formation energy -946 kcal/mol